# Relaxed crystal structures (computed, from a machine-learned potential, ±0.03 eV per atom)

### Li2FeBO4
Space group C222_1 (No. 20), 32 atoms in the conventional cell
Cell: a = 6.864 Å, b = 7.120 Å, c = 6.075 Å
Li ×4 at 0.0000 0.8042 0.2500; neighbours 4 O at 1.87–2.01 Å
Li ×4 at 0.3259 0.0000 0.5000; neighbours 4 O at 1.95–2.01 Å
Fe ×4 at 0.0000 0.8163 0.7500; neighbours 4 O at 1.85–1.89 Å
B ×4 at 0.3201 0.0000 0.0000; neighbours 4 O at 1.48 Å
O ×8 at 0.9496 0.6677 0.9932; neighbours 1 B at 1.49 Å, 1 Fe at 1.85 Å, 2 Li at 1.87–1.95 Å
O ×8 at 0.1998 0.9940 0.7979; neighbours 1 B at 1.48 Å, 1 Fe at 1.89 Å, 2 Li at 2.01 Å
Volume 74.2 Å³ per formula unit, formation energy -18.16 eV per formula unit

---

### LiFe2B2O6
Space group P1 (No. 1), 44 atoms in the conventional cell
Cell: a = 5.151 Å, b = 8.966 Å, c = 9.934 Å, α = 90.63 °, β = 90.32 °, γ = 90.50 °
Li ×1 at 0.3385 0.9850 0.1535; neighbours 4 O at 1.87–2.05 Å
Li ×1 at 0.6453 0.0194 0.8482; neighbours 4 O at 1.91–2.02 Å
Li ×1 at 0.8602 0.5206 0.6664; neighbours 4 O at 1.89–2.10 Å
Li ×1 at 0.8407 0.4878 0.1707; neighbours 4 O at 1.85–2.00 Å
Fe ×1 at 0.1556 0.8242 0.8795; neighbours 5 O at 1.88–2.08 Å
Fe ×1 at 0.8395 0.8550 0.6273; neighbours 5 O at 1.93–2.20 Å
Fe ×1 at 0.3332 0.6493 0.1310; neighbours 5 O at 1.92–2.16 Å
Fe ×1 at 0.6493 0.6704 0.3846; neighbours 5 O at 1.87–2.10 Å
Fe ×1 at 0.3471 0.3230 0.6336; neighbours 5 O at 1.88–2.04 Å
Fe ×1 at 0.1556 0.1653 0.3748; neighbours 5 O at 1.86–2.09 Å
Fe ×1 at 0.6670 0.3528 0.8847; neighbours 5 O at 1.93–2.25 Å
Fe ×1 at 0.8347 0.1558 0.1252; neighbours 5 O at 1.94–2.13 Å
B ×1 at 0.1557 0.8317 0.3743; neighbours 3 O at 1.35–1.38 Å
B ×1 at 0.3375 0.6560 0.6340; neighbours 3 O at 1.36–1.39 Å
B ×1 at 0.8299 0.8268 0.1299; neighbours 3 O at 1.35–1.40 Å
B ×1 at 0.6646 0.6823 0.8770; neighbours 3 O at 1.35–1.40 Å
B ×1 at 0.3355 0.3290 0.1293; neighbours 3 O at 1.35–1.40 Å
B ×1 at 0.6625 0.3313 0.3768; neighbours 3 O at 1.35–1.38 Å
B ×1 at 0.1612 0.1565 0.8767; neighbours 3 O at 1.37 Å
B ×1 at 0.8323 0.1807 0.6306; neighbours 3 O at 1.34–1.40 Å
O ×1 at 0.2567 0.9682 0.3483; neighbours 1 B at 1.35 Å, 1 Fe at 1.86 Å, 1 Li at 1.99 Å
O ×1 at 0.0860 0.8217 0.0859; neighbours 1 B at 1.39 Å, 1 Li at 2.05 Å, 2 Fe at 2.06–2.08 Å
O ×1 at 0.6932 0.9545 0.1243; neighbours 1 B at 1.35 Å, 1 Li at 1.87 Å, 1 Fe at 1.94 Å
O ×1 at 0.2009 0.7774 0.6820; neighbours 1 B at 1.38 Å, 2 Fe at 2.02–2.07 Å
O ×1 at 0.2956 0.7059 0.3421; neighbours 1 B at 1.38 Å, 2 Fe at 1.90–2.16 Å
O ×1 at 0.7840 0.8177 0.8441; neighbours 1 B at 1.40 Å, 2 Fe at 1.94–2.20 Å, 1 Li at 1.95 Å
O ×1 at 0.9108 0.8163 0.4272; neighbours 1 B at 1.38 Å, 2 Fe at 1.91–2.05 Å
O ×1 at 0.4181 0.6861 0.9289; neighbours 1 B at 1.37 Å, 2 Fe at 1.91–2.09 Å
O ×1 at 0.2219 0.5188 0.6332; neighbours 1 B at 1.36 Å, 1 Fe at 1.88 Å, 1 Li at 1.89 Å
O ×1 at 0.5919 0.6723 0.5887; neighbours 1 B at 1.39 Å, 2 Fe at 2.05–2.10 Å, 1 Li at 2.10 Å
O ×1 at 0.7193 0.6953 0.1782; neighbours 1 B at 1.40 Å, 1 Li at 1.97 Å, 2 Fe at 2.08–2.10 Å
O ×1 at 0.1854 0.4518 0.1300; neighbours 1 B at 1.35 Å, 1 Li at 1.85 Å, 1 Fe at 1.92 Å
O ×1 at 0.7926 0.5538 0.8573; neighbours 1 B at 1.35 Å, 1 Fe at 1.93 Å, 1 Li at 1.95 Å
O ×1 at 0.3053 0.2744 0.8266; neighbours 1 B at 1.39 Å, 2 Fe at 1.98–2.06 Å
O ×1 at 0.4216 0.3040 0.4324; neighbours 1 B at 1.38 Å, 2 Fe at 1.92–2.04 Å
O ×1 at 0.7539 0.4720 0.3619; neighbours 1 B at 1.35 Å, 1 Fe at 1.87 Å, 1 Li at 1.96 Å
O ×1 at 0.5945 0.3357 0.0917; neighbours 1 B at 1.39 Å, 1 Li at 2.00 Å, 2 Fe at 2.07–2.10 Å
O ×1 at 0.0791 0.1819 0.5747; neighbours 1 B at 1.39 Å, 2 Fe at 1.95–2.03 Å
O ×1 at 0.2304 0.1926 0.1698; neighbours 1 B at 1.40 Å, 1 Li at 1.95 Å, 2 Fe at 2.09 Å
O ×1 at 0.7226 0.3183 0.6624; neighbours 1 B at 1.40 Å, 1 Li at 1.94 Å, 2 Fe at 1.95–2.25 Å
O ×1 at 0.8058 0.2118 0.3322; neighbours 1 B at 1.38 Å, 2 Fe at 1.90–2.12 Å
O ×1 at 0.2828 0.0216 0.8886; neighbours 1 B at 1.37 Å, 1 Fe at 1.88 Å, 1 Li at 1.91 Å
O ×1 at 0.9061 0.1733 0.9146; neighbours 1 B at 1.38 Å, 1 Li at 2.02 Å, 2 Fe at 2.06–2.13 Å
O ×1 at 0.7050 0.0530 0.6558; neighbours 1 B at 1.34 Å, 1 Fe at 1.93 Å, 1 Li at 1.96 Å
Volume 114.7 Å³ per formula unit, formation energy -24.13 eV per formula unit

---

### Li3Fe8B8O24
Space group P1 (No. 1), 43 atoms in the conventional cell
Cell: a = 5.120 Å, b = 8.951 Å, c = 9.956 Å, α = 89.89 °, β = 89.79 °, γ = 89.84 °
Li ×1 at 0.1449 0.1711 0.6567; neighbours 4 O at 1.87–2.06 Å
Li ×1 at 0.1902 0.1714 0.1737; neighbours 4 O at 1.90–2.06 Å
Li ×1 at 0.3348 0.3234 0.9061; neighbours 4 O at 1.92–2.06 Å
Fe ×1 at 0.1634 0.8257 0.6328; neighbours 5 O at 1.85–2.04 Å
Fe ×1 at 0.1976 0.5072 0.1304; neighbours 5 O at 2.00–2.17 Å
Fe ×1 at 0.3137 0.9894 0.8802; neighbours 5 O at 1.98–2.21 Å
Fe ×1 at 0.3427 0.6608 0.3747; neighbours 5 O at 1.84–2.07 Å
Fe ×1 at 0.6446 0.3532 0.6200; neighbours 5 O at 1.91–2.21 Å
Fe ×1 at 0.6676 0.9952 0.1255; neighbours 5 O at 1.81–2.11 Å
Fe ×1 at 0.8170 0.1626 0.3853; neighbours 5 O at 1.87–2.11 Å
Fe ×1 at 0.8371 0.5044 0.8771; neighbours 5 O at 1.82–2.04 Å
B ×1 at 0.1471 0.4974 0.6265; neighbours 3 O at 1.35–1.39 Å
B ×1 at 0.1595 0.8390 0.1351; neighbours 3 O at 1.34–1.41 Å
B ×1 at 0.3295 0.9929 0.3800; neighbours 3 O at 1.36–1.39 Å
B ×1 at 0.3493 0.6602 0.8753; neighbours 3 O at 1.34–1.40 Å
B ×1 at 0.6636 0.0029 0.6310; neighbours 3 O at 1.34–1.41 Å
B ×1 at 0.6836 0.3218 0.1199; neighbours 3 O at 1.36–1.41 Å
B ×1 at 0.8443 0.4993 0.3706; neighbours 3 O at 1.34–1.39 Å
B ×1 at 0.8191 0.1766 0.8774; neighbours 3 O at 1.37–1.40 Å
O ×1 at 0.1052 0.5000 0.3335; neighbours 1 B at 1.38 Å, 2 Fe at 1.93–2.08 Å
O ×1 at 0.0840 0.1683 0.8605; neighbours 1 B at 1.37 Å, 2 Li at 1.95–2.05 Å, 1 Fe at 1.99 Å
O ×1 at 0.2167 0.7836 0.8273; neighbours 1 B at 1.38 Å, 2 Fe at 1.98 Å
O ×1 at 0.2439 0.8610 0.4345; neighbours 1 B at 1.37 Å, 2 Fe at 1.95–2.04 Å
O ×1 at 0.1710 0.1136 0.3645; neighbours 1 B at 1.36 Å, 1 Fe at 1.87 Å, 1 Li at 1.97 Å
O ×1 at 0.2067 0.5344 0.9136; neighbours 1 B at 1.40 Å, 2 Fe at 1.95–2.17 Å, 1 Li at 2.00 Å
O ×1 at 0.2719 0.3638 0.6267; neighbours 1 B at 1.35 Å, 1 Li at 1.87 Å, 1 Fe at 1.91 Å
O ×1 at 0.2967 0.9674 0.0945; neighbours 1 B at 1.41 Å, 2 Fe at 1.94–2.14 Å, 1 Li at 2.06 Å
O ×1 at 0.2640 0.6256 0.5766; neighbours 1 B at 1.39 Å, 2 Fe at 1.95–2.07 Å
O ×1 at 0.2986 0.7168 0.1771; neighbours 1 B at 1.37 Å, 2 Fe at 2.00–2.04 Å
O ×1 at 0.4175 0.3228 0.1089; neighbours 1 B at 1.37 Å, 2 Li at 1.90–2.06 Å, 1 Fe at 2.01 Å
O ×1 at 0.3974 0.0038 0.6627; neighbours 1 B at 1.40 Å, 1 Li at 1.98 Å, 2 Fe at 2.02–2.21 Å
O ×1 at 0.5845 0.0038 0.3335; neighbours 1 B at 1.39 Å, 2 Fe at 1.93–2.11 Å
O ×1 at 0.6096 0.6610 0.8877; neighbours 1 B at 1.34 Å, 1 Fe at 1.82 Å
O ×1 at 0.6841 0.3045 0.8371; neighbours 1 B at 1.40 Å, 1 Li at 1.92 Å, 2 Fe at 2.00–2.21 Å
O ×1 at 0.7394 0.3656 0.4170; neighbours 1 B at 1.39 Å, 2 Fe at 1.89–2.08 Å
O ×1 at 0.6947 0.6223 0.3665; neighbours 1 B at 1.34 Å, 1 Fe at 1.84 Å
O ×1 at 0.6756 0.0629 0.9342; neighbours 1 B at 1.38 Å, 2 Fe at 2.00–2.04 Å
O ×1 at 0.8378 0.4342 0.0722; neighbours 1 B at 1.36 Å, 2 Fe at 2.04 Å
O ×1 at 0.8157 0.8820 0.6447; neighbours 1 B at 1.34 Å, 1 Fe at 1.85 Å
O ×1 at 0.7745 0.1367 0.5841; neighbours 1 B at 1.41 Å, 2 Fe at 2.00–2.08 Å, 1 Li at 2.06 Å
O ×1 at 0.8107 0.1960 0.1751; neighbours 1 B at 1.41 Å, 1 Li at 1.95 Å, 2 Fe at 2.01–2.11 Å
O ×1 at 0.8975 0.8411 0.1317; neighbours 1 B at 1.34 Å, 1 Fe at 1.81 Å
O ×1 at 0.8985 0.5089 0.6789; neighbours 1 B at 1.38 Å, 2 Fe at 2.00 Å
Volume 456.3 Å³ per formula unit, formation energy -92.77 eV per formula unit

---

### Li5Fe8B8O24
Space group P1 (No. 1), 45 atoms in the conventional cell
Cell: a = 5.143 Å, b = 8.993 Å, c = 9.823 Å, α = 88.79 °, β = 88.79 °, γ = 89.23 °
Li ×1 at 0.1521 0.1682 0.6424; neighbours 4 O at 1.89–2.11 Å
Li ×1 at 0.3357 0.3289 0.4002; neighbours 4 O at 1.89–2.04 Å
Li ×1 at 0.3209 0.3251 0.9183; neighbours 4 O at 1.91–2.04 Å
Li ×1 at 0.8341 0.8276 0.4130; neighbours 4 O at 1.85–2.09 Å
Li ×1 at 0.8271 0.8291 0.9128; neighbours 4 O at 1.85–2.06 Å
Fe ×1 at 0.1758 0.8241 0.6332; neighbours 5 O at 1.89–2.10 Å
Fe ×1 at 0.1658 0.5050 0.1328; neighbours 5 O at 1.89–2.09 Å
Fe ×1 at 0.3177 0.0020 0.8810; neighbours 5 O at 1.95–2.19 Å
Fe ×1 at 0.3601 0.6566 0.3759; neighbours 5 O at 1.92–2.13 Å
Fe ×1 at 0.6548 0.3498 0.6313; neighbours 5 O at 1.94–2.22 Å
Fe ×1 at 0.6653 0.0036 0.1341; neighbours 5 O at 1.87–2.12 Å
Fe ×1 at 0.8511 0.1638 0.3761; neighbours 5 O at 1.95–2.18 Å
Fe ×1 at 0.8100 0.5079 0.8803; neighbours 5 O at 1.94–2.13 Å
B ×1 at 0.1541 0.4943 0.6246; neighbours 3 O at 1.36–1.39 Å
B ×1 at 0.1649 0.8335 0.1284; neighbours 3 O at 1.36–1.38 Å
B ×1 at 0.3438 0.9957 0.3850; neighbours 3 O at 1.35–1.40 Å
B ×1 at 0.3271 0.6694 0.8813; neighbours 3 O at 1.34–1.41 Å
B ×1 at 0.6727 0.0018 0.6273; neighbours 3 O at 1.37–1.40 Å
B ×1 at 0.6655 0.3324 0.1275; neighbours 3 O at 1.36–1.38 Å
B ×1 at 0.8421 0.4992 0.3740; neighbours 3 O at 1.35–1.41 Å
B ×1 at 0.8211 0.1702 0.8758; neighbours 3 O at 1.38–1.40 Å
O ×1 at 0.1063 0.4829 0.3369; neighbours 1 B at 1.41 Å, 1 Li at 1.91 Å, 2 Fe at 2.03–2.10 Å
O ×1 at 0.0863 0.1738 0.8553; neighbours 1 B at 1.38 Å, 2 Li at 1.95–2.11 Å, 1 Fe at 1.95 Å
O ×1 at 0.1729 0.7915 0.8382; neighbours 1 B at 1.41 Å, 1 Li at 1.94 Å, 2 Fe at 2.03–2.10 Å
O ×1 at 0.2150 0.8657 0.4225; neighbours 1 B at 1.39 Å, 1 Li at 2.00 Å, 2 Fe at 2.07–2.10 Å
O ×1 at 0.2239 0.1302 0.3928; neighbours 1 B at 1.35 Å, 1 Li at 1.89 Å, 1 Fe at 1.95 Å
O ×1 at 0.2009 0.5399 0.9226; neighbours 1 B at 1.39 Å, 1 Li at 2.02 Å, 2 Fe at 2.09 Å
O ×1 at 0.2801 0.3610 0.6040; neighbours 1 B at 1.37 Å, 2 Li at 1.89–2.04 Å, 1 Fe at 1.95 Å
O ×1 at 0.3182 0.9531 0.0909; neighbours 1 B at 1.38 Å, 2 Fe at 1.91–2.10 Å
O ×1 at 0.2768 0.6263 0.5881; neighbours 1 B at 1.39 Å, 2 Fe at 1.90–2.13 Å
O ×1 at 0.2792 0.7016 0.1690; neighbours 1 B at 1.37 Å, 2 Fe at 1.91–2.11 Å
O ×1 at 0.4012 0.3431 0.1200; neighbours 1 B at 1.36 Å, 1 Fe at 1.89 Å, 1 Li at 2.04 Å
O ×1 at 0.4072 0.9936 0.6623; neighbours 1 B at 1.40 Å, 2 Fe at 1.98–2.19 Å, 1 Li at 2.04 Å
O ×1 at 0.6042 0.9839 0.3418; neighbours 1 B at 1.40 Å, 1 Li at 1.95 Å, 2 Fe at 2.06–2.11 Å
O ×1 at 0.5864 0.6827 0.8828; neighbours 1 B at 1.34 Å, 1 Li at 1.85 Å, 1 Fe at 1.94 Å
O ×1 at 0.6683 0.2944 0.8518; neighbours 1 B at 1.38 Å, 1 Li at 1.91 Å, 2 Fe at 2.09–2.21 Å
O ×1 at 0.7038 0.3727 0.4073; neighbours 1 B at 1.38 Å, 1 Li at 1.94 Å, 2 Fe at 2.04–2.22 Å
O ×1 at 0.7329 0.6364 0.3774; neighbours 1 B at 1.35 Å, 1 Li at 1.85 Å, 1 Fe at 1.92 Å
O ×1 at 0.7026 0.0385 0.9201; neighbours 1 B at 1.40 Å, 1 Li at 1.98 Å, 2 Fe at 2.06–2.12 Å
O ×1 at 0.8194 0.4512 0.0914; neighbours 1 B at 1.37 Å, 2 Fe at 1.91–2.13 Å
O ×1 at 0.8189 0.8741 0.6211; neighbours 1 B at 1.37 Å, 1 Fe at 1.89 Å, 1 Li at 2.09 Å
O ×1 at 0.7813 0.1367 0.5944; neighbours 1 B at 1.37 Å, 1 Li at 2.00 Å, 2 Fe at 2.05–2.18 Å
O ×1 at 0.7813 0.1991 0.1666; neighbours 1 B at 1.38 Å, 2 Fe at 1.90–2.11 Å
O ×1 at 0.9022 0.8451 0.1173; neighbours 1 B at 1.36 Å, 1 Fe at 1.87 Å, 1 Li at 2.06 Å
O ×1 at 0.9065 0.4986 0.6754; neighbours 1 B at 1.36 Å, 2 Fe at 1.94–2.07 Å
Volume 454.1 Å³ per formula unit, formation energy -99.06 eV per formula unit

---

### Li3FeB2O6
Space group P2_1/c (No. 14), 48 atoms in the conventional cell
Cell: a = 7.588 Å, b = 6.309 Å, c = 9.532 Å, β = 112.61 °
Li ×4 at 0.4391 0.2316 0.0213; neighbours 5 O at 1.96–2.25 Å
Li ×4 at 0.2349 0.9960 0.7105; neighbours 4 O at 1.92–1.99 Å
Li ×4 at 0.1845 0.7411 0.9092; neighbours 5 O at 1.96–2.25 Å
Fe ×4 at 0.1776 0.4758 0.6602; neighbours 6 O at 1.97–2.08 Å
B ×4 at 0.5454 0.3099 0.3136; neighbours 3 O at 1.36–1.39 Å
B ×4 at 0.9024 0.8601 0.5789; neighbours 3 O at 1.34–1.40 Å
O ×4 at 0.6339 0.7403 0.2098; neighbours 1 B at 1.36 Å, 2 Li at 1.94–2.06 Å, 1 Fe at 2.02 Å
O ×4 at 0.6445 0.2789 0.2203; neighbours 1 B at 1.38 Å, 3 Li at 1.95–2.11 Å, 1 Fe at 2.08 Å
O ×4 at 0.6422 0.4366 0.4390; neighbours 1 B at 1.39 Å, 3 Li at 1.97–2.25 Å, 1 Fe at 2.02 Å
O ×4 at 0.9810 0.6942 0.5240; neighbours 1 B at 1.40 Å, 2 Fe at 2.01–2.08 Å, 1 Li at 2.25 Å
O ×4 at 0.2485 0.4679 0.0149; neighbours 1 B at 1.34 Å, 3 Li at 1.92–2.06 Å
O ×4 at 0.9923 0.9165 0.7314; neighbours 1 B at 1.39 Å, 1 Fe at 1.97 Å, 2 Li at 1.99–2.08 Å
Volume 105.3 Å³ per formula unit, formation energy -28.55 eV per formula unit

---

### LiFeB2O5
Space group P2_1/c (No. 14), 72 atoms in the conventional cell
Cell: a = 11.890 Å, b = 10.571 Å, c = 5.378 Å, β = 100.48 °
Li ×4 at 0.0619 0.3842 0.1357; neighbours 4 O at 2.05–2.28 Å
Li ×4 at 0.4422 0.8885 0.3858; neighbours 4 O at 2.00–2.14 Å
Fe ×4 at 0.2381 0.6233 0.2254; neighbours 6 O at 1.91–2.06 Å
Fe ×4 at 0.2580 0.1255 0.2494; neighbours 6 O at 1.90–2.08 Å
B ×4 at 0.0031 0.6283 0.3510; neighbours 3 O at 1.35–1.42 Å
B ×4 at 0.1648 0.8798 0.1874; neighbours 3 O at 1.37 Å
B ×4 at 0.3358 0.3723 0.2955; neighbours 3 O at 1.37–1.39 Å
B ×4 at 0.5077 0.6127 0.3424; neighbours 3 O at 1.34–1.41 Å
O ×4 at 0.0679 0.5988 0.1760; neighbours 1 B at 1.36 Å, 1 Fe at 2.01 Å, 2 Li at 2.07–2.28 Å
O ×4 at 0.0482 0.8902 0.1122; neighbours 2 B at 1.38–1.42 Å, 1 Li at 2.05 Å
O ×4 at 0.1025 0.1781 0.2097; neighbours 1 B at 1.35 Å, 1 Fe at 1.90 Å, 1 Li at 2.25 Å
O ×4 at 0.2216 0.9541 0.3776; neighbours 1 B at 1.37 Å, 2 Fe at 2.01 Å
O ×4 at 0.2577 0.4464 0.3893; neighbours 1 B at 1.38 Å, 2 Fe at 2.06–2.08 Å
O ×4 at 0.2234 0.7979 0.0598; neighbours 1 B at 1.37 Å, 2 Fe at 2.02–2.04 Å
O ×4 at 0.2972 0.2939 0.0957; neighbours 1 B at 1.37 Å, 2 Fe at 2.02–2.05 Å
O ×4 at 0.3990 0.6442 0.2449; neighbours 1 B at 1.34 Å, 1 Fe at 1.91 Å, 1 Li at 2.11 Å
O ×4 at 0.4521 0.3725 0.3950; neighbours 2 B at 1.39–1.41 Å, 1 Li at 2.14 Å
O ×4 at 0.4211 0.0737 0.3132; neighbours 1 B at 1.36 Å, 1 Fe at 1.99 Å, 2 Li at 2.00–2.11 Å
Volume 83.1 Å³ per formula unit, formation energy -21.13 eV per formula unit

---

### Li3Fe8B8O24
Space group P1 (No. 1), 43 atoms in the conventional cell
Cell: a = 5.171 Å, b = 5.189 Å, c = 19.723 Å, α = 89.36 °, β = 89.24 °, γ = 60.16 °
Li ×1 at 0.6412 0.3299 0.3307; neighbours 4 O at 1.85–2.06 Å
Li ×1 at 0.6783 0.3552 0.0764; neighbours 4 O at 1.87–2.06 Å
Li ×1 at 0.6647 0.3530 0.5811; neighbours 4 O at 1.86–2.07 Å
Fe ×1 at 0.6806 0.9897 0.1889; neighbours 5 O at 1.87–2.07 Å
Fe ×1 at 0.6736 0.9775 0.6898; neighbours 5 O at 1.86–2.11 Å
Fe ×1 at 0.0214 0.6861 0.0634; neighbours 5 O at 1.92–2.14 Å
Fe ×1 at 0.0055 0.6795 0.5626; neighbours 5 O at 1.93–2.12 Å
Fe ×1 at 0.0084 0.3246 0.4387; neighbours 5 O at 1.87–2.11 Å
Fe ×1 at 0.0003 0.3335 0.9411; neighbours 5 O at 1.85–2.07 Å
Fe ×1 at 0.3152 0.9885 0.3129; neighbours 5 O at 1.93–2.12 Å
Fe ×1 at 0.3237 0.9992 0.8179; neighbours 5 O at 1.84–2.04 Å
B ×1 at 0.3489 0.0069 0.0647; neighbours 3 O at 1.34–1.40 Å
B ×1 at 0.3322 0.0012 0.5632; neighbours 3 O at 1.35–1.40 Å
B ×1 at 0.0128 0.3306 0.1863; neighbours 3 O at 1.36–1.38 Å
B ×1 at 0.0053 0.3226 0.6878; neighbours 3 O at 1.35–1.38 Å
B ×1 at 0.9950 0.6620 0.3132; neighbours 3 O at 1.35–1.40 Å
B ×1 at 0.9956 0.6600 0.8163; neighbours 3 O at 1.34–1.39 Å
B ×1 at 0.6673 0.9908 0.4360; neighbours 3 O at 1.36–1.38 Å
B ×1 at 0.6665 0.0042 0.9412; neighbours 3 O at 1.35–1.39 Å
O ×1 at 0.2772 0.1065 0.2115; neighbours 1 B at 1.38 Å, 2 Fe at 1.91–2.07 Å
O ×1 at 0.2669 0.1128 0.7177; neighbours 1 B at 1.38 Å, 2 Fe at 1.93–2.04 Å
O ×1 at 0.0941 0.2644 0.0434; neighbours 1 B at 1.40 Å, 1 Li at 2.06 Å, 2 Fe at 2.07 Å
O ×1 at 0.5914 0.0324 0.0859; neighbours 1 B at 1.39 Å, 1 Li at 1.95 Å, 2 Fe at 2.07–2.09 Å
O ×1 at 0.0749 0.2555 0.5407; neighbours 1 B at 1.40 Å, 2 Fe at 2.04–2.10 Å, 1 Li at 2.07 Å
O ×1 at 0.5701 0.0321 0.5856; neighbours 1 B at 1.39 Å, 1 Li at 1.96 Å, 2 Fe at 2.11 Å
O ×1 at 0.9907 0.5986 0.1685; neighbours 1 B at 1.38 Å, 2 Fe at 1.90–2.14 Å
O ×1 at 0.7077 0.2284 0.4283; neighbours 1 B at 1.36 Å, 1 Fe at 1.87 Å, 1 Li at 1.98 Å
O ×1 at 0.9796 0.5878 0.6661; neighbours 1 B at 1.38 Å, 2 Fe at 1.91–2.11 Å
O ×1 at 0.6936 0.2484 0.9464; neighbours 1 B at 1.35 Å, 1 Fe at 1.85 Å
O ×1 at 0.7757 0.2907 0.1773; neighbours 1 B at 1.36 Å, 1 Fe at 1.87 Å, 1 Li at 2.04 Å
O ×1 at 0.7807 0.2676 0.6760; neighbours 1 B at 1.35 Å, 1 Fe at 1.86 Å, 1 Li at 1.95 Å
O ×1 at 0.2628 0.6462 0.3149; neighbours 1 B at 1.35 Å, 1 Li at 1.85 Å, 1 Fe at 1.93 Å
O ×1 at 0.2308 0.7007 0.8206; neighbours 1 B at 1.34 Å, 1 Fe at 1.84 Å
O ×1 at 0.3611 0.7419 0.0652; neighbours 1 B at 1.34 Å, 1 Li at 1.87 Å, 1 Fe at 1.92 Å
O ×1 at 0.9626 0.4216 0.3340; neighbours 1 B at 1.40 Å, 1 Li at 1.94 Å, 2 Fe at 2.11 Å
O ×1 at 0.3479 0.7342 0.5646; neighbours 1 B at 1.35 Å, 1 Li at 1.86 Å, 1 Fe at 1.93 Å
O ×1 at 0.0013 0.4022 0.8388; neighbours 1 B at 1.39 Å, 2 Fe at 1.96–2.05 Å
O ×1 at 0.3998 0.0167 0.4167; neighbours 1 B at 1.38 Å, 2 Fe at 1.90–2.12 Å
O ×1 at 0.4063 0.0213 0.9171; neighbours 1 B at 1.39 Å, 2 Fe at 1.97–2.02 Å
O ×1 at 0.8886 0.7253 0.4612; neighbours 1 B at 1.37 Å, 2 Fe at 1.91–2.07 Å
O ×1 at 0.8923 0.7310 0.9622; neighbours 1 B at 1.38 Å, 2 Fe at 1.90–2.09 Å
O ×1 at 0.7414 0.9231 0.2921; neighbours 1 B at 1.40 Å, 1 Li at 2.06 Å, 2 Fe at 2.06–2.09 Å
O ×1 at 0.7280 0.8797 0.7888; neighbours 1 B at 1.39 Å, 2 Fe at 1.94–2.00 Å
Volume 459.0 Å³ per formula unit, formation energy -93.24 eV per formula unit

---

### LiFe4B4O12
Space group P-1 (No. 2), 42 atoms in the conventional cell
Cell: a = 5.178 Å, b = 8.902 Å, c = 10.015 Å, α = 90.95 °, β = 90.45 °, γ = 90.77 °
Li ×2 at 0.8465 0.4939 0.1453; neighbours 4 O at 1.91–2.12 Å
Fe ×2 at 0.6549 0.3319 0.8805; neighbours 5 O at 1.94–2.16 Å
Fe ×2 at 0.3506 0.3315 0.6305; neighbours 5 O at 1.88–2.06 Å
Fe ×2 at 0.8314 0.1580 0.1288; neighbours 5 O at 1.83–2.06 Å
Fe ×2 at 0.1597 0.1673 0.3771; neighbours 5 O at 1.82–2.04 Å
B ×2 at 0.6633 0.3311 0.3698; neighbours 3 O at 1.35–1.39 Å
B ×2 at 0.8360 0.1684 0.6263; neighbours 3 O at 1.34–1.39 Å
B ×2 at 0.3252 0.3341 0.1268; neighbours 3 O at 1.35–1.39 Å
B ×2 at 0.1562 0.1708 0.8787; neighbours 3 O at 1.34–1.40 Å
O ×2 at 0.7544 0.4695 0.3404; neighbours 1 B at 1.35 Å, 1 Fe at 1.88 Å, 1 Li at 2.03 Å
O ×2 at 0.5834 0.3188 0.0918; neighbours 1 B at 1.39 Å, 2 Fe at 1.97–2.16 Å, 1 Li at 2.12 Å
O ×2 at 0.2027 0.4653 0.1064; neighbours 1 B at 1.35 Å, 1 Li at 1.91 Å, 1 Fe at 1.94 Å
O ×2 at 0.6998 0.2888 0.6773; neighbours 1 B at 1.38 Å, 2 Fe at 1.91–2.08 Å
O ×2 at 0.7965 0.2042 0.3303; neighbours 1 B at 1.38 Å, 2 Fe at 1.97–2.06 Å
O ×2 at 0.2736 0.3012 0.8303; neighbours 1 B at 1.40 Å, 1 Li at 1.95 Å, 2 Fe at 2.05–2.06 Å
O ×2 at 0.4287 0.3122 0.4333; neighbours 1 B at 1.39 Å, 2 Fe at 1.96–2.02 Å
O ×2 at 0.9206 0.1861 0.9400; neighbours 1 B at 1.38 Å, 2 Fe at 1.97–2.00 Å
O ×2 at 0.7420 0.0281 0.6312; neighbours 1 B at 1.34 Å, 1 Fe at 1.82 Å
O ×2 at 0.0752 0.1992 0.5703; neighbours 1 B at 1.39 Å, 2 Fe at 1.92–2.00 Å
O ×2 at 0.1954 0.2116 0.1793; neighbours 1 B at 1.39 Å, 2 Fe at 2.00–2.04 Å
O ×2 at 0.7250 0.9615 0.1355; neighbours 1 B at 1.34 Å, 1 Fe at 1.83 Å
Volume 230.7 Å³ per formula unit, formation energy -44.99 eV per formula unit